Relaxed crystal structures (computed, ±3 kJ/mol per atom)

Li10GeP2S12
Space group P4_2mc (No. 105), 50 atoms in the conventional cell
Cell: a = 8.685 Å, c = 12.465 Å
Li ×8 at 0.2328 0.2713 0.2978; neighbours 4 S at 2.40–2.66 Å
Li ×2 at 0.0000 0.0000 0.9366; neighbours 6 S at 2.56–2.68 Å
Li ×2 at 0.5000 0.5000 0.5468; neighbours 6 S at 2.57–2.76 Å
Li ×8 at 0.2554 0.7172 0.0425; neighbours 4 S at 2.37–2.72 Å
Ge ×2 at 0.5000 0.5000 0.7993; neighbours 4 S at 2.21 Å
P ×2 at 0.0000 0.0000 0.6827; neighbours 4 S at 2.03–2.06 Å
P ×2 at 0.0000 0.5000 0.5020; neighbours 4 S at 2.03 Å
S ×4 at 0.0000 0.6943 0.4094; neighbours 1 P at 2.04 Å, 3 Li at 2.47–2.68 Å
S ×4 at 0.5000 0.1904 0.0964; neighbours 1 P at 2.03 Å, 3 Li at 2.37–2.76 Å
S ×4 at 0.0000 0.8042 0.0901; neighbours 1 P at 2.06 Å, 3 Li at 2.42–2.56 Å
S ×4 at 0.5000 0.2900 0.4015; neighbours 1 Ge at 2.22 Å, 5 Li at 2.57–2.66 Å
S ×4 at 0.0000 0.1935 0.7739; neighbours 1 P at 2.03 Å, 3 Li at 2.40–2.63 Å
S ×4 at 0.5000 0.7089 0.6980; neighbours 1 Ge at 2.21 Å, 5 Li at 2.40–2.72 Å
Volume 470.1 Å³ per formula unit, formation energy -2705 kJ/mol
Same arrangement of atoms: Li10SiP2S12

---

NaTaO3
Space group P1 (No. 1), 40 atoms in the conventional cell
Cell: a = 7.239 Å, b = 7.272 Å, c = 12.377 Å, α = 76.71 °, β = 76.81 °, γ = 60.45 °
Na ×1 at 0.5500 0.5825 0.4737; neighbours 5 O at 2.20–2.44 Å
Na ×1 at 0.3330 0.1669 0.2385; neighbours 5 O at 2.24–2.65 Å
Na ×1 at 0.7421 0.7553 0.2398; neighbours 6 O at 2.23–2.74 Å
Na ×1 at 0.7336 0.2481 0.2255; neighbours 4 O at 2.22–2.36 Å
Na ×1 at 0.8683 0.7932 0.7207; neighbours 7 O at 2.35–3.00 Å
Na ×1 at 0.0609 0.0462 0.4778; neighbours 6 O at 2.18–2.99 Å
Na ×1 at 0.3327 0.8387 0.7665; neighbours 6 O at 2.38–2.96 Å
Na ×1 at 0.4753 0.4574 0.9946; neighbours 8 O at 2.33–2.89 Å
Ta ×1 at 0.9371 0.9736 0.0224; neighbours 6 O at 1.92–2.02 Å
Ta ×1 at 0.2208 0.6906 0.2500; neighbours 5 O at 1.81–2.03 Å
Ta ×1 at 0.4523 0.9465 0.0166; neighbours 6 O at 1.92–2.05 Å
Ta ×1 at 0.0892 0.5442 0.4967; neighbours 7 O at 1.89–2.19 Å
Ta ×1 at 0.8397 0.2380 0.7290; neighbours 5 O at 1.82–2.28 Å, 1 Ta at 2.86 Å
Ta ×1 at 0.4183 0.2975 0.7311; neighbours 5 O at 1.92–2.20 Å, 1 Ta at 2.86 Å
Ta ×1 at 0.9890 0.4615 0.9815; neighbours 5 O at 1.84–1.99 Å
Ta ×1 at 0.5839 0.0586 0.4862; neighbours 5 O at 1.84–2.03 Å
O ×1 at 0.8549 0.2697 0.0313; neighbours 2 Ta at 1.95–1.98 Å, 2 Na at 2.36–2.49 Å
O ×1 at 0.5568 0.9172 0.3900; neighbours 1 Ta at 1.84 Å, 3 Na at 2.23–2.52 Å
O ×1 at 0.2442 0.8713 0.9835; neighbours 2 Ta at 1.94–1.98 Å, 2 Na at 2.61–2.65 Å
O ×1 at 0.2651 0.2497 0.4869; neighbours 2 Ta at 1.89–2.02 Å, 1 Na at 2.59 Å
O ×1 at 0.9729 0.9165 0.1860; neighbours 2 Ta at 1.92–2.02 Å, 2 Na at 2.26–2.38 Å
O ×1 at 0.4596 0.0866 0.8652; neighbours 2 Ta at 1.92–1.95 Å, 1 Na at 2.96 Å
O ×1 at 0.0235 0.5738 0.3460; neighbours 2 Ta at 1.97–2.03 Å, 1 Na at 2.32 Å
O ×1 at 0.2201 0.2379 0.0567; neighbours 2 Ta at 1.91–2.04 Å, 2 Na at 2.43–2.87 Å
O ×1 at 0.5340 0.4535 0.7865; neighbours 2 Ta at 2.00–2.06 Å, 2 Na at 2.42–2.52 Å
O ×1 at 0.8266 0.4649 0.5658; neighbours 1 O at 1.49 Å, 2 Ta at 2.19–2.28 Å, 2 Na at 2.22–2.99 Å
O ×1 at 0.3980 0.4483 0.1883; neighbours 1 Ta at 1.81 Å, 3 Na at 2.22–2.33 Å
O ×1 at 0.2588 0.6899 0.3990; neighbours 2 Ta at 1.92–2.03 Å, 2 Na at 2.20–2.57 Å
O ×1 at 0.4951 0.0601 0.6535; neighbours 2 Ta at 1.95–2.03 Å, 2 Na at 2.45–2.62 Å
O ×1 at 0.6841 0.6798 0.9751; neighbours 2 Ta at 1.92–1.99 Å, 1 Na at 2.65 Å
O ×1 at 0.9213 0.4760 0.6573; neighbours 1 O at 1.49 Å, 2 Ta at 2.05–2.17 Å, 1 Na at 2.43 Å
O ×1 at 0.6904 0.2425 0.4105; neighbours 1 Ta at 1.84 Å, 3 Na at 2.23–2.57 Å
O ×1 at 0.3942 0.8378 0.1820; neighbours 2 Ta at 1.96–2.05 Å, 2 Na at 2.45–2.52 Å
O ×1 at 0.8862 0.0564 0.8690; neighbours 2 Ta at 1.91 Å, 2 Na at 2.93–3.00 Å
O ×1 at 0.8631 0.8300 0.5273; neighbours 2 Ta at 1.97 Å, 2 Na at 2.35–2.50 Å
O ×1 at 0.0415 0.0113 0.6592; neighbours 1 Ta at 1.82 Å, 3 Na at 2.18–2.38 Å
O ×1 at 0.1098 0.4705 0.8337; neighbours 2 Ta at 1.84–2.20 Å, 1 Na at 2.47 Å
O ×1 at 0.6422 0.0177 0.0709; neighbours 2 Ta at 1.96 Å, 3 Na at 2.46–2.81 Å
O ×1 at 0.0127 0.6622 0.0430; neighbours 2 Ta at 1.89–2.02 Å, 2 Na at 2.74–2.89 Å
O ×1 at 0.2875 0.5025 0.6076; neighbours 2 Ta at 1.92–2.08 Å, 2 Na at 2.43–2.96 Å
Volume 68.3 Å³ per formula unit, formation energy -1257 kJ/mol